Relaxed crystal structure (computed, ±0.03 eV per atom)

### Mg6AlBiO8
Space group P1 (No. 1), 16 atoms in the conventional cell
Cell: a = 4.082 Å, b = 4.099 Å, c = 10.880 Å, α = 97.58 °, β = 93.10 °, γ = 90.17 °
Mg ×1; neighbours 6 O at 2.04–2.12 Å
Mg ×1; neighbours 5 O at 1.98–2.13 Å
Mg ×1; neighbours 5 O at 2.04–2.10 Å
Mg ×1; neighbours 6 O at 2.01–2.26 Å
Mg ×1; neighbours 5 O at 2.04–2.20 Å
Mg ×1; neighbours 6 O at 2.01–2.26 Å
Al ×1; neighbours 6 O at 1.79–2.05 Å
Bi ×1; neighbours 2 O at 2.17 Å
O ×1; neighbours 1 Al at 1.86 Å, 4 Mg at 2.06–2.08 Å
O ×1; neighbours 1 Al at 1.79 Å, 4 Mg at 2.08–2.11 Å
O ×1; neighbours 5 Mg at 2.04–2.12 Å
O ×1; neighbours 6 Mg at 2.04–2.13 Å
O ×1; neighbours 4 Mg at 2.04–2.26 Å, 2 Al at 2.05 Å
O ×1; neighbours 3 Mg at 1.98–2.12 Å, 1 Bi at 2.18 Å
O ×1; neighbours 2 Al at 2.04 Å, 4 Mg at 2.05–2.26 Å
O ×1; neighbours 3 Mg at 1.99–2.13 Å, 1 Bi at 2.17 Å
Volume 180.2 Å³ per formula unit, formation energy -43.07 eV per formula unit